Relaxed crystal structures (calculated, ±1.2 kcal/mol per atom)

H6AsNO4
Space group P2_12_12_1 (No. 19), 48 atoms in the conventional cell
Cell: a = 7.150 Å, b = 7.965 Å, c = 8.976 Å
As ×4 at 0.6620 0.2210 0.6970
H ×4 at 0.1584 0.3741 0.8076
H ×4 at 0.7254 0.6964 0.7316
H ×4 at 0.0406 0.1889 0.7853
H ×4 at 0.8271 0.7210 0.5641
H ×4 at 0.4250 0.9404 0.6479
H ×4 at 0.8221 0.3585 0.5129
N ×4 at 0.8383 0.7454 0.6756
O ×4 at 0.1642 0.5902 0.7755
O ×4 at 0.7253 0.3884 0.5872
O ×4 at 0.4632 0.1371 0.6366
O ×4 at 0.3891 0.8194 0.6369
Volume 127.8 Å³ per formula unit, formation energy -272 kcal/mol

MnSeO4
Space group Ama2 (No. 40), 24 atoms in the conventional cell
Cell: a = 5.732 Å, b = 12.861 Å, c = 4.722 Å
Mn ×4 at 0.7500 0.2226 0.0698
Se ×4 at 0.7500 0.3918 0.5128
O ×4 at 0.7500 0.3566 0.8499
O ×4 at 0.7500 0.1239 0.2873
O ×8 at 0.5339 0.3171 0.3583
Volume 87.0 Å³ per formula unit, formation energy -154 kcal/mol

PrPb2
Space group I4_1/amd (No. 141), 24 atoms in the conventional cell, origin choice 2
Cell: a = 4.616 Å, c = 32.057 Å
Pr ×8 at 0.0000 0.7500 0.6987
Pb ×8 at 0.5000 0.2500 0.3754
Pb ×8 at 0.5000 0.2500 0.5341
Volume 85.4 Å³ per formula unit, formation energy -47 kcal/mol

NaYbSe2
Space group R-3m (No. 166), 12 atoms in the conventional cell
Cell: a = 4.047 Å, c = 20.606 Å
Na ×3 at 0.6667 0.3333 0.3333
Yb ×3 at 0.3333 0.6667 0.1667
Se ×6 at 0.6667 0.3333 0.0905
Volume 97.4 Å³ per formula unit, formation energy -166 kcal/mol

Mg2EuP2
Space group P-3m1 (No. 164), 5 atoms in the conventional cell
Cell: a = 4.261 Å, c = 7.122 Å
Eu ×1 at 0.0000 0.0000 0.0000
Mg ×2 at 0.3333 0.6667 0.6308
P ×2 at 0.3333 0.6667 0.2610
Volume 112.0 Å³ per formula unit, formation energy -132 kcal/mol

ErFe6Al6
Space group Immm (No. 71), 26 atoms in the conventional cell
Cell: a = 4.981 Å, b = 8.513 Å, c = 8.617 Å
Er ×2 at 0.0000 0.5000 0.5000
Al ×4 at 0.0000 0.5000 0.8458
Al ×4 at 0.5000 0.6635 0.0000
Al ×4 at 0.5000 0.5000 0.3089
Fe ×8 at 0.2500 0.2500 0.2500
Fe ×4 at 0.0000 0.2398 0.0000
Volume 182.7 Å³ per formula unit, formation energy -103 kcal/mol

BaV2O6
Space group C222 (No. 21), 54 atoms in the conventional cell
Cell: a = 8.457 Å, b = 12.564 Å, c = 7.886 Å
Ba ×4 at 0.5000 0.6637 0.5000
Ba ×2 at 0.5000 0.5000 0.0000
V ×4 at 0.2500 0.2500 0.9335
V ×8 at 0.3215 0.0717 0.2603
O ×8 at 0.7333 0.8694 0.0610
O ×8 at 0.6708 0.8406 0.4133
O ×8 at 0.4078 0.2698 0.8155
O ×4 at 0.5000 0.0000 0.7560
O ×8 at 0.1655 0.0045 0.6964
Volume 139.6 Å³ per formula unit, formation energy -567 kcal/mol

LaSCl
Space group Pbcm (No. 57), 72 atoms in the conventional cell
Cell: a = 6.866 Å, b = 6.842 Å, c = 41.048 Å
La ×4 at 0.7841 0.2500 0.5000
La ×4 at 0.7839 0.7600 0.7500
La ×8 at 0.7840 0.2591 0.6667
La ×8 at 0.7839 0.7558 0.5833
S ×8 at 0.0019 0.5078 0.8750
S ×8 at 0.9995 0.5096 0.7083
S ×8 at 0.9967 0.5028 0.5417
Cl ×8 at 0.5013 0.0040 0.5416
Cl ×8 at 0.4994 0.0072 0.6250
Cl ×8 at 0.5002 0.0102 0.7083
Volume 80.3 Å³ per formula unit, formation energy -179 kcal/mol